# Relaxed crystal structures (computed, from a machine-learned potential, ±0.03 eV per atom)

### Bi2SiO5
Space group P2_1/c (No. 14), 32 atoms in the conventional cell
Cell: a = 4.632 Å, b = 10.704 Å, c = 9.998 Å, β = 94.41 °
Si ×4 at 0.7471 0.1387 0.6989; neighbours 4 O at 1.62–1.64 Å
Bi ×4 at 0.6843 0.7915 0.5834; neighbours 5 O at 2.10–2.79 Å
Bi ×4 at 0.7325 0.4612 0.6468; neighbours 5 O at 2.09–2.59 Å
O ×4 at 0.6320 0.6088 0.5033; neighbours 3 Bi at 2.12–2.30 Å
O ×4 at 0.6962 0.1614 0.5390; neighbours 1 Si at 1.62 Å, 1 Bi at 2.13 Å
O ×4 at 0.0923 0.1344 0.7425; neighbours 1 Si at 1.63 Å, 2 Bi at 2.28–2.58 Å
O ×4 at 0.3793 0.7596 0.7241; neighbours 1 Si at 1.64 Å, 2 Bi at 2.10–2.59 Å
O ×4 at 0.6187 0.0031 0.7419; neighbours 1 Si at 1.64 Å, 2 Bi at 2.09–2.79 Å
Volume 123.6 Å³ per formula unit, formation energy -15.51 eV per formula unit

### BiSi6O14
Space group C2 (No. 5), 168 atoms in the conventional cell
Cell: a = 20.850 Å, b = 15.119 Å, c = 7.456 Å, β = 110.94 °
Si ×4 at 0.8995 0.8731 0.5514; neighbours 4 O at 1.60–1.64 Å
Si ×4 at 0.9000 0.8261 0.1658; neighbours 4 O at 1.60–1.63 Å
Si ×4 at 0.7504 0.6276 0.5786; neighbours 4 O at 1.60–1.61 Å
Si ×4 at 0.9001 0.6738 0.6346; neighbours 4 O at 1.60–1.63 Å
Si ×4 at 0.8995 0.6266 0.2482; neighbours 4 O at 1.60–1.64 Å
Si ×4 at 0.7538 0.5714 0.9904; neighbours 4 O at 1.59–1.61 Å
Si ×4 at 0.7497 0.3731 0.0766; neighbours 4 O at 1.59–1.61 Å
Si ×4 at 0.7464 0.4288 0.4829; neighbours 4 O at 1.59–1.61 Å
Si ×4 at 0.3928 0.8107 0.1573; neighbours 4 O at 1.59–1.62 Å
Si ×4 at 0.3960 0.8780 0.7769; neighbours 4 O at 1.60–1.65 Å
Si ×4 at 0.3959 0.6218 0.0147; neighbours 4 O at 1.60–1.65 Å
Si ×4 at 0.3928 0.6892 0.6279; neighbours 4 O at 1.59–1.62 Å
Bi ×2 at 0.0000 0.9552 0.0000; neighbours 6 O at 2.00–2.13 Å
Bi ×2 at 0.0000 0.5446 0.0000; neighbours 6 O at 2.00–2.13 Å
Bi ×2 at 0.5000 0.9500 0.5000; neighbours 6 O at 2.07–2.74 Å
Bi ×2 at 0.5000 0.5499 0.5000; neighbours 6 O at 2.07–2.74 Å
O ×4 at 0.9332 0.8636 0.0180; neighbours 1 Si at 1.60 Å, 1 Bi at 2.00 Å
O ×4 at 0.6893 0.6961 0.4804; neighbours 2 Si at 1.60 Å
O ×4 at 0.5485 0.5454 0.8696; neighbours 1 Si at 1.65 Å, 2 Bi at 2.13–2.57 Å
O ×4 at 0.9216 0.8849 0.3623; neighbours 2 Si at 1.63 Å
O ×4 at 0.9226 0.7753 0.6314; neighbours 2 Si at 1.60 Å
O ×4 at 0.6815 0.5944 0.0123; neighbours 2 Si at 1.61 Å
O ×4 at 0.8182 0.6736 0.5704; neighbours 2 Si at 1.60 Å
O ×4 at 0.9222 0.7244 0.2138; neighbours 2 Si at 1.60 Å
O ×4 at 0.7374 0.5346 0.4657; neighbours 2 Si at 1.61 Å
O ×4 at 0.5598 0.4490 0.2974; neighbours 1 Si at 1.62 Å, 2 Bi at 2.12–2.74 Å
O ×4 at 0.9219 0.6150 0.4816; neighbours 2 Si at 1.63 Å
O ×4 at 0.7566 0.6110 0.7955; neighbours 2 Si at 1.59 Å
O ×4 at 0.8173 0.6129 0.1631; neighbours 2 Si at 1.61 Å
O ×4 at 0.7623 0.4656 0.9869; neighbours 2 Si at 1.61 Å
O ×4 at 0.7440 0.3912 0.2813; neighbours 2 Si at 1.59 Å
O ×4 at 0.9330 0.6361 0.8487; neighbours 1 Si at 1.60 Å, 1 Bi at 2.00 Å
O ×4 at 0.6819 0.3265 0.9348; neighbours 2 Si at 1.59 Å
O ×4 at 0.6828 0.3860 0.5265; neighbours 2 Si at 1.61 Å
O ×4 at 0.5597 0.0508 0.8218; neighbours 1 Si at 1.62 Å, 2 Bi at 2.12–2.74 Å
O ×4 at 0.3108 0.8044 0.1014; neighbours 2 Si at 1.60 Å
O ×4 at 0.8186 0.4052 0.6490; neighbours 2 Si at 1.61 Å
O ×4 at 0.5485 0.9545 0.2277; neighbours 1 Si at 1.65 Å, 2 Bi at 2.13–2.57 Å
O ×4 at 0.4289 0.8532 0.3643; neighbours 1 Si at 1.59 Å, 1 Bi at 2.07 Å
O ×4 at 0.4063 0.8737 0.9994; neighbours 2 Si at 1.60–1.62 Å
O ×4 at 0.4186 0.7124 0.1317; neighbours 2 Si at 1.60 Å
O ×4 at 0.4188 0.7875 0.7055; neighbours 2 Si at 1.60 Å
O ×4 at 0.4061 0.6262 0.8126; neighbours 2 Si at 1.60–1.62 Å
O ×4 at 0.4288 0.6465 0.4932; neighbours 1 Si at 1.59 Å, 1 Bi at 2.07 Å
Volume 274.4 Å³ per formula unit, formation energy -59.06 eV per formula unit